## Crystal structures (calculated, from a machine-learned potential, ±0.05 eV per atom)

### Ca2RhCu
Space group Fm-3m (No. 225), 16 atoms in the conventional cell
Cell: a = 6.931 Å
Ca ×8 at 0.2500 0.7500 0.2500; neighbours 4 Rh at 3.00 Å, 4 Cu at 3.00 Å, 6 Ca at 3.47 Å
Cu ×4 at 0.5000 0.5000 0.5000; neighbours 8 Ca at 3.00 Å
Rh ×4 at 0.5000 0.5000 0.0000; neighbours 8 Ca at 3.00 Å
Volume 83.2 Å³ per formula unit, formation energy -0.45 eV per formula unit
Same arrangement of atoms: LiBa2Mg, Er2AgHg, Pm2AlIn, LiAc2Ge

### MgMn3Cr2VP6O24
Space group P1 (No. 1), 37 atoms in the conventional cell
Cell: a = 8.262 Å, b = 8.289 Å, c = 8.339 Å, α = 62.30 °, β = 62.58 °, γ = 62.11 °
Mg ×1 at 0.8824 0.2265 0.6085; neighbours 7 O at 1.92–2.37 Å
Mn ×1 at 0.6738 0.6390 0.6740; neighbours 7 O at 2.01–2.61 Å
Mn ×1 at 0.8488 0.8255 0.8707; neighbours 6 O at 2.00–2.35 Å
Mn ×1 at 0.3673 0.3486 0.3545; neighbours 6 O at 1.88–2.34 Å
V ×1 at 0.1440 0.1609 0.1355; neighbours 6 O at 1.91–2.04 Å
Cr ×1 at 0.0015 0.9978 0.0085; neighbours 6 O at 1.99–2.10 Å
Cr ×1 at 0.4919 0.5107 0.5004; neighbours 6 O at 1.99–2.13 Å
P ×1 at 0.9667 0.5477 0.2328; neighbours 4 O at 1.51–1.57 Å
P ×1 at 0.5555 0.2517 0.9481; neighbours 4 O at 1.49–1.59 Å
P ×1 at 0.2575 0.9644 0.5488; neighbours 4 O at 1.52–1.57 Å
P ×1 at 0.7499 0.0587 0.4449; neighbours 4 O at 1.48–1.58 Å
P ×1 at 0.4338 0.7506 0.0694; neighbours 4 O at 1.49–1.59 Å
P ×1 at 0.0479 0.4254 0.7405; neighbours 4 O at 1.51–1.56 Å
O ×1 at 0.5291 0.3255 0.0935; neighbours 1 P at 1.49 Å, 1 Mn at 2.01 Å
O ×1 at 0.3475 0.1029 0.5196; neighbours 1 P at 1.52 Å, 1 Mn at 1.89 Å
O ×1 at 0.1308 0.4862 0.3046; neighbours 1 P at 1.51 Å, 1 Mn at 1.88 Å
O ×1 at 0.9270 0.7626 0.1154; neighbours 1 P at 1.54 Å, 1 Cr at 1.99 Å, 1 Mn at 2.18 Å
O ×1 at 0.0230 0.4310 0.1076; neighbours 1 P at 1.52 Å, 1 V at 1.92 Å
O ×1 at 0.7812 0.5080 0.3979; neighbours 1 P at 1.57 Å, 1 Cr at 2.13 Å, 1 Mg at 2.22 Å, 1 Mn at 2.61 Å
O ×1 at 0.7660 0.1048 0.9146; neighbours 1 P at 1.57 Å, 1 Cr at 2.08 Å, 1 Mg at 2.17 Å, 1 Mn at 2.24 Å
O ×1 at 0.5742 0.3984 0.7380; neighbours 1 P at 1.59 Å, 1 Cr at 2.05 Å, 1 Mn at 2.25 Å, 1 Mg at 2.28 Å
O ×1 at 0.8152 0.0319 0.6011; neighbours 1 P at 1.52 Å, 1 Mg at 1.97 Å, 1 Mn at 2.15 Å
O ×1 at 0.3984 0.7662 0.5334; neighbours 1 P at 1.53 Å, 1 Cr at 1.99 Å, 1 Mn at 2.59 Å
O ×1 at 0.8995 0.0943 0.2410; neighbours 1 P at 1.56 Å, 1 V at 2.03 Å, 1 Cr at 2.10 Å
O ×1 at 0.5825 0.8198 0.0461; neighbours 1 P at 1.49 Å, 1 Mn at 2.01 Å
O ×1 at 0.3984 0.1766 0.9978; neighbours 1 P at 1.50 Å, 1 V at 1.91 Å
O ×1 at 0.1031 0.9460 0.7513; neighbours 1 P at 1.57 Å, 1 Cr at 2.09 Å, 1 Mn at 2.35 Å, 1 Mg at 2.37 Å
O ×1 at 0.5857 0.2602 0.4380; neighbours 1 P at 1.58 Å, 1 Mn at 1.93 Å, 1 Cr at 2.08 Å
O ×1 at 0.1431 0.0740 0.4062; neighbours 1 P at 1.54 Å, 1 V at 2.02 Å, 1 Mg at 2.27 Å
O ×1 at 0.4202 0.5867 0.2700; neighbours 1 P at 1.59 Å, 1 Mn at 1.95 Å, 1 Cr at 2.00 Å
O ×1 at 0.2260 0.9026 0.1013; neighbours 1 P at 1.57 Å, 1 Cr at 2.01 Å, 1 V at 2.04 Å
O ×1 at 0.2456 0.4512 0.6181; neighbours 1 P at 1.53 Å, 1 Cr at 2.00 Å, 1 Mn at 2.34 Å
O ×1 at 0.9046 0.6017 0.7980; neighbours 1 P at 1.51 Å, 2 Mn at 2.00–2.40 Å
O ×1 at 0.0803 0.2299 0.9035; neighbours 1 P at 1.56 Å, 1 Cr at 1.99 Å, 1 V at 1.99 Å
O ×1 at 0.9466 0.3974 0.6478; neighbours 1 P at 1.52 Å, 1 Mg at 1.92 Å, 1 Mn at 2.21 Å
O ×1 at 0.7011 0.8922 0.4790; neighbours 1 P at 1.48 Å, 1 Mn at 2.01 Å
O ×1 at 0.4628 0.6923 0.9111; neighbours 1 P at 1.49 Å, 1 Mn at 2.01 Å
Volume 424.8 Å³ per formula unit, formation energy -90.67 eV per formula unit

### Na2TmMoPO8
Space group Ibca (No. 73), 104 atoms in the conventional cell
Cell: a = 6.806 Å, b = 11.982 Å, c = 17.870 Å
Na ×16 at 0.0101 0.0558 0.6534; neighbours 6 O at 2.27–2.95 Å
Tm ×8 at 0.7500 0.8215 0.0000; neighbours 8 O at 2.24–2.40 Å
Mo ×8 at 0.0000 0.2500 0.8225; neighbours 4 O at 1.75–1.78 Å
P ×8 at 0.7500 0.5684 0.0000; neighbours 4 O at 1.53 Å
O ×16 at 0.2612 0.0082 0.9316; neighbours 1 P at 1.53 Å, 2 Na at 2.35–2.41 Å, 1 Tm at 2.38 Å
O ×16 at 0.5741 0.6484 0.0074; neighbours 1 P at 1.54 Å, 2 Tm at 2.24–2.40 Å, 1 Na at 2.87 Å
O ×16 at 0.7880 0.7724 0.1208; neighbours 1 Mo at 1.78 Å, 1 Tm at 2.25 Å, 1 Na at 2.95 Å
O ×16 at 0.5387 0.8703 0.2689; neighbours 1 Mo at 1.75 Å, 2 Na at 2.27–2.64 Å
Volume 182.2 Å³ per formula unit, formation energy -35.56 eV per formula unit

### LiMnSi2O6
Space group Pbca (No. 61), 80 atoms in the conventional cell
Cell: a = 5.360 Å, b = 17.950 Å, c = 8.423 Å
Li ×8 at 0.6193 0.8743 0.5130; neighbours 5 O at 2.00–2.30 Å
Mn ×8 at 0.6211 0.8749 0.1596; neighbours 6 O at 1.87–2.20 Å
Si ×8 at 0.7411 0.9751 0.8392; neighbours 4 O at 1.60–1.63 Å
Si ×8 at 0.4779 0.7754 0.8385; neighbours 4 O at 1.59–1.64 Å
O ×8 at 0.9850 0.9452 0.7426; neighbours 2 Si at 1.63 Å
O ×8 at 0.7630 0.9342 0.3346; neighbours 1 Si at 1.63 Å, 2 Mn at 1.97–2.20 Å, 1 Li at 2.00 Å
O ×8 at 0.7691 0.9399 0.0128; neighbours 1 Si at 1.60 Å, 1 Mn at 1.88 Å, 1 Li at 2.23 Å
O ×8 at 0.4779 0.8152 0.3332; neighbours 1 Si at 1.63 Å, 2 Mn at 1.97–2.19 Å, 1 Li at 2.00 Å
O ×8 at 0.9765 0.8093 0.4864; neighbours 1 Si at 1.59 Å, 1 Mn at 1.87 Å, 1 Li at 2.25 Å
O ×8 at 0.2142 0.8058 0.7642; neighbours 2 Si at 1.63 Å, 1 Li at 2.30 Å
Volume 101.3 Å³ per formula unit, formation energy -27.99 eV per formula unit